# Polymorphs of CuTeO5 (computed, ±1.1 kcal/mol)

A) P2_12_12_1, 96.9 Å³ per formula unit, energy above the lowest 10.0 kcal/mol; a = 4.911 Å, b = 6.602 Å, c = 11.951 Å
   Cu (0.059, 0.415, 0.065): 4 O at 1.87–2.03 Å
   Te (0.329, 0.677, 0.835): 4 O at 1.77–1.96 Å
   O (0.761, 0.075, 0.082): 1 O at 1.49 Å, 1 Te at 1.96 Å, 1 Cu at 2.03 Å
   O (0.531, 0.799, 0.943): 1 Te at 1.81 Å, 1 Cu at 1.90 Å
   O (0.971, 0.437, 0.224): 1 Te at 1.82 Å, 1 Cu at 1.95 Å
   O (0.537, 0.365, 0.957): 1 O at 1.49 Å, 1 Cu at 1.87 Å
   O (0.006, 0.773, 0.795): 1 Te at 1.77 Å
B) P2_12_12_1, 87.4 Å³ per formula unit, energy above the lowest 0.0 kcal/mol; a = 4.694 Å, b = 7.788 Å, c = 9.567 Å
   Cu (0.763, 0.340, 0.123): 4 O at 1.87–2.01 Å
   Te (0.246, 0.658, 0.884): 5 O at 1.81–2.06 Å
   O (0.786, 0.041, 0.991): 1 O at 1.44 Å, 1 Te at 1.97 Å
   O (0.410, 0.844, 0.977): 2 Te at 1.86–2.06 Å
   O (0.982, 0.429, 0.269): 1 Te at 1.82 Å, 1 Cu at 1.87 Å
   O (0.505, 0.339, 0.969): 1 O at 1.44 Å, 2 Cu at 1.90–2.00 Å
   O (0.015, 0.764, 0.759): 1 Te at 1.81 Å, 1 Cu at 2.01 Å

---

# Polymorphs of CuTm2O4 (±5 kJ/mol)

a) P2_1/c, 84.0 Å³ per formula unit, relative energy 0.0 kJ/mol; a = 6.062 Å, b = 5.384 Å, c = 5.460 Å, β = 109.5 °
   Tm (0.193, 0.021, 0.326): 7 O at 2.19–2.54 Å
   Cu (0.500, 0.000, 0.000): 4 O at 1.96 Å
   O (0.466, 0.198, 0.685): 2 Cu at 1.96 Å, 3 Tm at 2.31–2.54 Å
   O (0.972, 0.253, 0.496): 4 Tm at 2.19–2.25 Å

b) P2_1/c, 78.9 Å³ per formula unit, relative energy 125.1 kJ/mol; a = 4.712 Å, b = 5.765 Å, c = 5.966 Å, β = 103.3 °
   Tm (0.164, 0.964, 0.808): 8 O at 2.26–2.58 Å
   Cu (0.500, 0.000, 0.500): 4 O at 1.93–2.00 Å
   O (0.340, 0.884, 0.193): 1 Cu at 1.93 Å, 4 Tm at 2.30–2.53 Å
   O (0.852, 0.694, 1.000): 1 Cu at 2.00 Å, 4 Tm at 2.26–2.58 Å

c) I4/mmm, 82.5 Å³ per formula unit, relative energy 19.8 kJ/mol; a = 3.815 Å, c = 11.335 Å
   Tm (0.500, 0.500, 0.150): 8 O at 2.22–2.55 Å
   Cu (0.000, 0.000, 0.000): 4 O at 1.91 Å
   O (0.500, 0.000, 0.250): 4 Tm at 2.22 Å
   O (0.000, 0.500, 0.000): 2 Cu at 1.91 Å, 4 Tm at 2.55 Å

---

# Polymorphs of CuU2Ge2O18 (±4 kcal/mol)

a) P1, 345.6 Å³ per formula unit, relative energy 35.9 kcal/mol
   U: 7 O at 1.78–2.52 Å
   Cu: 4 O at 1.87–1.97 Å
   Ge: 4 O at 1.69–1.92 Å
   O: 0 to 2 O at 1.32–1.48 Å, 0 to 1 Cu at 1.87–1.97 Å, 0 to 1 Ge at 1.69–1.92 Å, 0 to 2 U at 1.78–2.52 Å
b) P1, 333.6 Å³ per formula unit, relative energy 0.0 kcal/mol
   U: 7 O at 1.78–2.51 Å
   Cu: 5 O at 1.77–2.39 Å
   Ge: 4 O at 1.71–1.85 Å
   O: 0 to 1 O at 1.18–1.34 Å, 0 to 1 Cu at 1.77–2.39 Å, 0 to 1 Ge at 1.71–1.85 Å, 0 to 2 U at 1.78–2.51 Å

---

# Polymorphs of CuV2S4 (±5 kJ/mol)

a) I4_1md, 118.0 Å³ per formula unit, relative energy 0.0 kJ/mol
   V: 6 S at 2.39 Å
   Cu: 4 S at 2.23 Å
   S: 1 Cu at 2.23 Å, 3 V at 2.39 Å
   S: 1 Cu at 2.23 Å, 3 V at 2.39 Å
b) Fd-3m, 118.0 Å³ per formula unit, relative energy 0.0 kJ/mol
   V: 6 S at 2.39 Å
   Cu: 4 S at 2.23 Å
   S: 1 Cu at 2.23 Å, 3 V at 2.39 Å